# Crystal structures (calculated, machine-learned potential, ±3 kJ/mol per atom)

HgCr2S4
Space group Fd-3m (No. 227), 56 atoms in the conventional cell, origin choice 2
Cell: a = 10.215 Å
Cr ×16 at 0.5000 0.0000 0.0000; neighbours 6 S at 2.41 Å
Hg ×8 at 0.3750 0.8750 0.3750; neighbours 4 S at 2.48 Å
S ×32 at 0.4847 0.7653 0.9847; neighbours 3 Cr at 2.41 Å, 1 Hg at 2.48 Å
Volume 133.3 Å³ per formula unit, formation energy -520 kJ/mol

---

HgCr2Se4
Space group Fd-3m (No. 227), 56 atoms in the conventional cell, origin choice 2
Cell: a = 10.719 Å
Cr ×16 at 0.0000 0.0000 0.5000; neighbours 6 Se at 2.53 Å
Hg ×8 at 0.3750 0.8750 0.3750; neighbours 4 Se at 2.60 Å
Se ×32 at 0.2352 0.7352 0.2352; neighbours 3 Cr at 2.53 Å, 1 Hg at 2.60 Å
Volume 153.9 Å³ per formula unit, formation energy -422 kJ/mol

---

# Crystal structure (±0.03 eV/atom)

### MgHo2Cr2O8
Space group C2 (No. 5), 26 atoms in the conventional cell
Cell: a = 6.444 Å, b = 14.176 Å, c = 4.954 Å, β = 129.24 °
Ho ×2 at 0.5000 0.8460 0.0000
Ho ×2 at 0.0000 0.6704 0.5000
Mg ×2 at 0.5000 0.5174 0.0000
Cr ×2 at 0.0000 0.8212 0.0000
Cr ×2 at 0.5000 0.6833 0.5000
O ×4 at 0.2333 0.7845 0.4709
O ×4 at 0.6689 0.5951 0.4225
O ×4 at 0.7383 0.7239 0.9621
O ×4 at 0.2058 0.9146 0.0140
Volume 175.3 Å³ per formula unit, formation energy −2.810 eV/atom